Relaxed crystal structure (computed, from a machine-learned potential, ±0.05 eV/atom)

### LaCo2Si2
Space group I4/mmm (No. 139), 10 atoms in the conventional cell
Cell: a = 3.980 Å, c = 10.150 Å
La ×2 at 0.0000 0.0000 0.0000; neighbours 10 Si at 3.13–3.71 Å, 8 Co at 3.22 Å, 4 La at 3.98 Å
Co ×4 at 0.5000 0.0000 0.7500; neighbours 4 Si at 2.31 Å, 4 Co at 2.81 Å, 4 La at 3.22 Å
Si ×4 at 0.0000 0.0000 0.6344; neighbours 4 Co at 2.31 Å, 5 La at 3.13–3.71 Å
Volume 80.4 Å³ per formula unit, formation energy -0.725 eV/atom